## ClF3 polymorphs (calculated, ±0.6 kcal/mol)

A) P2_1/c, 61.8 Å³ per formula unit, energy above the lowest 0.4 kcal/mol; a = 8.017 Å, b = 4.287 Å, c = 14.454 Å, β = 95.5 °
   Cl (0.294, 0.036, 0.087): 3 F at 1.59–1.74 Å
   Cl (0.887, 0.995, 0.635): 3 F at 1.59–1.75 Å
   F (0.078, 0.296, 0.446): 1 Cl at 1.75 Å
   F (0.164, 0.735, 0.288): 1 Cl at 1.69 Å
   F (0.613, 0.252, 0.472): 1 Cl at 1.70 Å
   F (0.700, 0.629, 0.130): 1 Cl at 1.59 Å
   F (0.569, 0.022, 0.828): 1 Cl at 1.59 Å
   F (0.209, 0.319, 0.155): 1 Cl at 1.74 Å
B) Pnma, 58.0 Å³ per formula unit, energy above the lowest 0.0 kcal/mol; a = 8.613 Å, b = 6.061 Å, c = 4.444 Å
   Cl (0.659, 0.750, 0.613): 3 F at 1.59–1.71 Å
   F (0.546, 0.750, 0.898): 1 Cl at 1.59 Å
   F (0.348, 0.968, 0.368): 1 Cl at 1.71 Å

## Relaxed crystal structures (±0.03 eV per atom)

### WTeNCl4F5
Space group P-1 (No. 2), 24 atoms in the conventional cell
Cell: a = 5.837 Å, b = 5.912 Å, c = 13.337 Å, α = 90.87 °, β = 90.63 °, γ = 93.26 °
Te ×2; neighbours 5 F at 1.82 Å, 1 N at 1.96 Å
W ×2; neighbours 1 N at 1.73 Å, 5 Cl at 2.26–2.77 Å
N ×2; neighbours 1 W at 1.73 Å, 1 Te at 1.96 Å
Cl ×2; neighbours 1 W at 2.28 Å
Cl ×2; neighbours 1 W at 2.28 Å
Cl ×2; neighbours 1 W at 2.26 Å
Cl ×2; neighbours 2 W at 2.41–2.77 Å
F ×2; neighbours 1 Te at 1.83 Å
F ×2; neighbours 1 Te at 1.83 Å
F ×2; neighbours 1 Te at 1.82 Å
F ×2; neighbours 1 Te at 1.83 Å
F ×2; neighbours 1 Te at 1.83 Å
Volume 229.7 Å³ per formula unit, formation energy -16.26 eV per formula unit

### NaSbClOF3
Space group P1 (No. 1), 56 atoms in the conventional cell
Cell: a = 5.927 Å, b = 10.948 Å, c = 15.366 Å, α = 89.59 °, β = 89.77 °, γ = 89.13 °
Na ×1; neighbours 6 F at 2.22–2.52 Å, 1 O at 2.72 Å, 1 Cl at 3.17 Å
Na ×1; neighbours 6 F at 2.22–2.69 Å, 1 O at 2.62 Å, 1 Cl at 3.22 Å
Na ×1; neighbours 6 F at 2.22–2.76 Å, 1 O at 2.51 Å, 1 Cl at 3.10 Å
Na ×1; neighbours 6 F at 2.25–2.53 Å, 1 O at 2.96 Å, 1 Cl at 3.21 Å
Na ×1; neighbours 6 F at 2.24–2.49 Å, 1 O at 2.68 Å, 1 Cl at 3.19 Å
Na ×1; neighbours 6 F at 2.25–2.64 Å, 1 O at 2.63 Å, 1 Cl at 3.25 Å
Na ×1; neighbours 6 F at 2.22–2.72 Å, 1 O at 2.52 Å, 1 Cl at 3.18 Å
Na ×1; neighbours 6 F at 2.24–2.51 Å, 1 O at 2.96 Å, 1 Cl at 3.26 Å
Sb ×1; neighbours 3 F at 1.95–1.99 Å, 1 Cl at 2.78 Å
Sb ×1; neighbours 3 F at 1.95–1.99 Å, 1 Cl at 2.76 Å
Sb ×1; neighbours 3 F at 1.95–1.99 Å, 1 Cl at 2.75 Å
Sb ×1; neighbours 3 F at 1.94–1.99 Å, 2 Cl at 2.78–2.88 Å
Sb ×1; neighbours 3 F at 1.95–1.99 Å, 1 Cl at 2.78 Å
Sb ×1; neighbours 3 F at 1.95–1.99 Å, 1 Cl at 2.76 Å
Sb ×1; neighbours 3 F at 1.95–1.99 Å, 1 Cl at 2.77 Å
Sb ×1; neighbours 3 F at 1.94–1.99 Å, 1 Cl at 2.79 Å
Cl ×1; neighbours 1 Sb at 2.76 Å, 1 Na at 3.17 Å
Cl ×1; neighbours 1 Sb at 2.78 Å, 1 Na at 3.22 Å
Cl ×1; neighbours 1 Sb at 2.79 Å, 1 Na at 3.10 Å
Cl ×1; neighbours 1 Sb at 2.77 Å, 1 Na at 3.21 Å
Cl ×1; neighbours 2 Sb at 2.76–2.88 Å, 1 Na at 3.19 Å
Cl ×1; neighbours 1 Sb at 2.78 Å, 1 Na at 3.25 Å
Cl ×1; neighbours 1 Sb at 2.78 Å, 1 Na at 3.18 Å
Cl ×1; neighbours 1 Sb at 2.75 Å, 1 Na at 3.26 Å
O ×1; neighbours 1 O at 1.20 Å, 1 Na at 2.52 Å
O ×1; neighbours 1 O at 1.20 Å, 1 Na at 2.96 Å
O ×1; neighbours 1 O at 1.21 Å, 1 Na at 2.68 Å
O ×1; neighbours 1 O at 1.21 Å, 1 Na at 2.63 Å
O ×1; neighbours 1 O at 1.20 Å, 1 Na at 2.51 Å
O ×1; neighbours 1 O at 1.20 Å, 1 Na at 2.96 Å
O ×1; neighbours 1 O at 1.21 Å, 1 Na at 2.72 Å
O ×1; neighbours 1 O at 1.21 Å, 1 Na at 2.62 Å
F ×1; neighbours 1 Sb at 1.99 Å, 2 Na at 2.37–2.42 Å
F ×1; neighbours 1 Sb at 1.98 Å, 2 Na at 2.40–2.49 Å
F ×1; neighbours 1 Sb at 1.98 Å, 2 Na at 2.40–2.48 Å
F ×1; neighbours 1 Sb at 1.98 Å, 2 Na at 2.37–2.47 Å
F ×1; neighbours 1 Sb at 1.99 Å, 2 Na at 2.35–2.41 Å
F ×1; neighbours 1 Sb at 1.98 Å, 2 Na at 2.37–2.48 Å
F ×1; neighbours 1 Sb at 1.99 Å, 2 Na at 2.39–2.42 Å
F ×1; neighbours 1 Sb at 1.99 Å, 2 Na at 2.35–2.42 Å
F ×1; neighbours 1 Sb at 1.99 Å, 2 Na at 2.25–2.31 Å
F ×1; neighbours 1 Sb at 1.99 Å, 2 Na at 2.24–2.34 Å
F ×1; neighbours 1 Sb at 1.99 Å, 2 Na at 2.24–2.34 Å
F ×1; neighbours 1 Sb at 1.99 Å, 2 Na at 2.22–2.30 Å
F ×1; neighbours 1 Sb at 1.99 Å, 2 Na at 2.22–2.33 Å
F ×1; neighbours 1 Sb at 1.99 Å, 2 Na at 2.22–2.37 Å
F ×1; neighbours 1 Sb at 1.99 Å, 2 Na at 2.25–2.34 Å
F ×1; neighbours 1 Sb at 1.99 Å, 2 Na at 2.22–2.30 Å
F ×1; neighbours 1 Sb at 1.95 Å, 2 Na at 2.40–2.53 Å
F ×1; neighbours 1 Sb at 1.94 Å, 2 Na at 2.32–2.76 Å
F ×1; neighbours 1 Sb at 1.95 Å, 2 Na at 2.34–2.69 Å
F ×1; neighbours 1 Sb at 1.95 Å, 2 Na at 2.36–2.52 Å
F ×1; neighbours 1 Sb at 1.95 Å, 2 Na at 2.39–2.51 Å
F ×1; neighbours 1 Sb at 1.94 Å, 2 Na at 2.33–2.72 Å
F ×1; neighbours 1 Sb at 1.95 Å, 2 Na at 2.36–2.64 Å
F ×1; neighbours 1 Sb at 1.95 Å, 2 Na at 2.39–2.49 Å
Volume 124.6 Å³ per formula unit, formation energy -13.95 eV per formula unit

### NbClF8
Space group Pcca (No. 54), 40 atoms in the conventional cell
Cell: a = 9.899 Å, b = 5.768 Å, c = 10.422 Å
Nb ×4; neighbours 6 F at 1.85–1.96 Å
Cl ×4; neighbours 2 F at 1.57 Å
F ×8; neighbours 1 Cl at 1.57 Å
F ×8; neighbours 1 Nb at 1.85 Å
F ×8; neighbours 1 Nb at 1.96 Å
F ×8; neighbours 1 Nb at 1.88 Å
Volume 148.8 Å³ per formula unit, formation energy -21.31 eV per formula unit

### ClO2F2
Space group C2/m (No. 12), 40 atoms in the conventional cell
Cell: a = 9.759 Å, b = 12.725 Å, c = 4.822 Å, β = 91.61 °
Cl ×4; neighbours 2 O at 1.40 Å, 2 F at 1.77–1.80 Å
Cl ×4; neighbours 2 O at 1.40 Å, 2 F at 1.78 Å
O ×8; neighbours 1 Cl at 1.40 Å
O ×8; neighbours 1 Cl at 1.40 Å
F ×4; neighbours 1 Cl at 1.77 Å
F ×4; neighbours 1 Cl at 1.80 Å
F ×8; neighbours 1 Cl at 1.78 Å
Volume 74.8 Å³ per formula unit, formation energy -0.04 eV per formula unit

### PClOF2
Space group Pnma (No. 62), 40 atoms in the conventional cell
Cell: a = 13.030 Å, b = 5.516 Å, c = 9.866 Å
P ×4; neighbours 1 O at 1.44 Å, 2 F at 1.53 Å, 1 Cl at 1.95 Å
P ×4; neighbours 1 O at 1.44 Å, 2 F at 1.53 Å, 1 Cl at 1.96 Å
Cl ×4; neighbours 1 P at 1.95 Å
Cl ×4; neighbours 1 P at 1.96 Å
O ×4; neighbours 1 P at 1.44 Å
O ×4; neighbours 1 P at 1.44 Å
F ×8; neighbours 1 P at 1.53 Å
F ×8; neighbours 1 P at 1.53 Å
Volume 88.6 Å³ per formula unit, formation energy -11.03 eV per formula unit

### PCl2OF
Space group P2_1/c (No. 14), 20 atoms in the conventional cell
Cell: a = 9.317 Å, b = 5.469 Å, c = 9.107 Å, β = 115.93 °
P ×4; neighbours 1 O at 1.45 Å, 1 F at 1.53 Å, 2 Cl at 1.96 Å
Cl ×4; neighbours 1 P at 1.96 Å
Cl ×4; neighbours 1 P at 1.98 Å
O ×4; neighbours 1 P at 1.45 Å
F ×4; neighbours 1 P at 1.53 Å
Volume 104.3 Å³ per formula unit, formation energy -8.63 eV per formula unit

### Sr10P6ClO24F
Space group P2_1/m (No. 11), 84 atoms in the conventional cell
Cell: a = 9.752 Å, b = 7.208 Å, c = 16.891 Å, β = 90.01 °
Sr ×2; neighbours 6 O at 2.41–2.80 Å, 2 Cl at 3.04 Å
Sr ×2; neighbours 1 F at 2.39 Å, 6 O at 2.46–2.78 Å
Sr ×4; neighbours 9 O at 2.55–2.93 Å
Sr ×2; neighbours 1 F at 2.40 Å, 6 O at 2.46–2.77 Å
Sr ×2; neighbours 1 F at 2.40 Å, 6 O at 2.49–2.77 Å
Sr ×2; neighbours 6 O at 2.44–2.79 Å, 2 Cl at 3.07 Å
Sr ×2; neighbours 6 O at 2.45–2.78 Å, 2 Cl at 3.08 Å
Sr ×4; neighbours 9 O at 2.54–2.92 Å
P ×2; neighbours 4 O at 1.54 Å
P ×2; neighbours 4 O at 1.54 Å
P ×2; neighbours 4 O at 1.54 Å
P ×2; neighbours 4 O at 1.54 Å
P ×2; neighbours 4 O at 1.54 Å
P ×2; neighbours 4 O at 1.54 Å
Cl ×2; neighbours 6 Sr at 3.04–3.08 Å
O ×4; neighbours 1 P at 1.54 Å, 3 Sr at 2.52–2.82 Å
O ×2; neighbours 1 P at 1.54 Å, 3 Sr at 2.57–2.80 Å
O ×2; neighbours 1 P at 1.54 Å, 3 Sr at 2.45–2.56 Å
O ×4; neighbours 1 P at 1.54 Å, 3 Sr at 2.50–2.93 Å
O ×2; neighbours 1 P at 1.54 Å, 3 Sr at 2.41–2.57 Å
O ×2; neighbours 1 P at 1.54 Å, 3 Sr at 2.55–2.78 Å
O ×2; neighbours 1 P at 1.54 Å, 3 Sr at 2.57–2.79 Å
O ×2; neighbours 1 P at 1.54 Å, 3 Sr at 2.46–2.57 Å
O ×4; neighbours 1 P at 1.54 Å, 3 Sr at 2.50–2.92 Å
O ×4; neighbours 1 P at 1.54 Å, 3 Sr at 2.52–2.80 Å
O ×4; neighbours 1 P at 1.54 Å, 3 Sr at 2.49–2.90 Å
O ×2; neighbours 1 P at 1.54 Å, 3 Sr at 2.55–2.77 Å
O ×2; neighbours 1 P at 1.54 Å, 3 Sr at 2.46–2.57 Å
O ×2; neighbours 1 P at 1.54 Å, 3 Sr at 2.44–2.56 Å
O ×4; neighbours 1 P at 1.54 Å, 3 Sr at 2.52–2.80 Å
O ×2; neighbours 1 P at 1.54 Å, 3 Sr at 2.54–2.77 Å
O ×2; neighbours 1 P at 1.54 Å, 3 Sr at 2.57–2.78 Å
O ×2; neighbours 1 P at 1.54 Å, 3 Sr at 2.49–2.56 Å
F ×2; neighbours 3 Sr at 2.39 Å
Volume 593.6 Å³ per formula unit, formation energy -140.23 eV per formula unit

### Sr10P6ClO24F
Space group P3 (No. 143), 42 atoms in the conventional cell
Cell: a = 9.746 Å, c = 7.217 Å
Sr ×1; neighbours 9 O at 2.56–2.87 Å
Sr ×1; neighbours 9 O at 2.59–2.71 Å
Sr ×1; neighbours 9 O at 2.49–3.12 Å
Sr ×1; neighbours 9 O at 2.55–2.80 Å
Sr ×3; neighbours 7 O at 2.43–3.28 Å, 1 Cl at 2.88 Å
Sr ×3; neighbours 1 F at 2.45 Å, 6 O at 2.49–2.80 Å, 1 Cl at 3.28 Å
P ×3; neighbours 4 O at 1.53 Å
P ×3; neighbours 4 O at 1.54 Å
Cl ×1; neighbours 6 Sr at 2.88–3.28 Å
O ×3; neighbours 1 P at 1.54 Å, 3 Sr at 2.55–2.74 Å
O ×3; neighbours 1 P at 1.54 Å, 3 Sr at 2.50–2.80 Å
O ×3; neighbours 1 P at 1.54 Å, 4 Sr at 2.55–3.28 Å
O ×3; neighbours 1 P at 1.54 Å, 3 Sr at 2.51–2.80 Å
O ×3; neighbours 1 P at 1.54 Å, 3 Sr at 2.47–2.87 Å
O ×3; neighbours 1 P at 1.53 Å, 3 Sr at 2.53–2.78 Å
O ×3; neighbours 1 P at 1.54 Å, 3 Sr at 2.43–2.64 Å
O ×3; neighbours 1 P at 1.54 Å, 3 Sr at 2.49–2.59 Å
F ×1; neighbours 3 Sr at 2.45 Å
Volume 593.6 Å³ per formula unit, formation energy -139.97 eV per formula unit